# Crystal structures (calculated, ±0.05 eV per atom)

### K3SI
Space group P6_3cm (No. 185), 30 atoms in the conventional cell
Cell: a = 13.703 Å, c = 8.364 Å
K ×6 at 0.0000 0.8450 0.8613; neighbours 2 S at 2.96–3.00 Å, 3 I at 3.74–3.82 Å
K ×12 at 0.4861 0.2720 0.5322; neighbours 2 S at 3.01–3.03 Å, 2 I at 3.63–3.74 Å
S ×4 at 0.6667 0.3333 0.7836; neighbours 6 K at 3.01–3.03 Å
S ×2 at 0.0000 0.0000 0.6079; neighbours 6 K at 2.96–3.00 Å
I ×6 at 0.0000 0.3049 0.7467; neighbours 7 K at 3.63–3.82 Å
Volume 226.7 Å³ per formula unit, formation energy −6.31 eV per formula unit

---

### K2TbO3
Space group Cmc2_1 (No. 36), 24 atoms in the conventional cell
Cell: a = 10.606 Å, b = 6.872 Å, c = 6.062 Å
K ×8 at 0.6644 0.6350 0.2302; neighbours 6 O at 2.65–3.07 Å
Tb ×4 at 0.5000 0.0954 0.2712; neighbours 5 O at 1.96–2.17 Å
O ×8 at 0.8709 0.4696 0.5033; neighbours 2 Tb at 2.15–2.17 Å, 4 K at 2.68–3.07 Å
O ×4 at 0.5000 0.6311 0.8619; neighbours 1 Tb at 1.96 Å, 4 K at 2.65–2.83 Å
Volume 110.5 Å³ per formula unit, formation energy −14.56 eV per formula unit

---

### BaSrTl2
Space group Fm-3m (No. 225), 16 atoms in the conventional cell
Cell: a = 8.210 Å
Ba ×4 at 0.0000 0.0000 0.0000; neighbours 8 Tl at 3.56 Å, 6 Sr at 4.10 Å
Sr ×4 at 0.0000 0.0000 0.5000; neighbours 8 Tl at 3.56 Å, 6 Ba at 4.10 Å
Tl ×8 at 0.7500 0.2500 0.2500; neighbours 4 Sr at 3.56 Å, 4 Ba at 3.56 Å
Volume 138.3 Å³ per formula unit, formation energy −2.14 eV per formula unit

---

### CeMnSbO
Space group P4/nmm (No. 129), 8 atoms in the conventional cell, origin choice 2
Cell: a = 4.199 Å, c = 9.401 Å
Ce ×2 at 0.7500 0.7500 0.1188; neighbours 4 O at 2.38 Å, 5 Sb at 3.49–4.07 Å, 4 Mn at 4.15 Å
Mn ×2 at 0.2500 0.7500 0.5000; neighbours 4 Sb at 2.73 Å, 4 Mn at 2.97 Å, 4 Ce at 4.15 Å
Sb ×2 at 0.7500 0.7500 0.6858; neighbours 4 Mn at 2.73 Å, 5 Ce at 3.49–4.07 Å
O ×2 at 0.2500 0.7500 0.0000; neighbours 4 Ce at 2.38 Å
Volume 82.9 Å³ per formula unit, formation energy −7.90 eV per formula unit